## Crystal structures (computed, machine-learned potential, ±0.7 kcal/mol per atom)

NaZr2Nb2SiP5O24
Space group P1 (No. 1), 105 atoms in the conventional cell
Cell: a = 8.739 Å, b = 8.746 Å, c = 22.520 Å, α = 89.82 °, β = 89.96 °, γ = 60.10 °
Na: neighbours 6 O at 2.40–2.67 Å
Zr: neighbours 6 O at 1.93–2.15 Å
Nb: neighbours 6 O at 1.87–2.04 Å
Si: neighbours 4 O at 1.58–1.65 Å
P: neighbours 4 O at 1.50–1.56 Å
O: neighbours 0 to 1 P at 1.50–1.56 Å, 0 to 1 Nb at 1.87–2.04 Å, 0 to 1 Si at 1.58–1.65 Å, 0 to 1 Zr at 1.93–2.15 Å, 0 to 1 Na at 2.40–2.67 Å
Volume 497.3 Å³ per formula unit, formation energy -2341 kcal/mol

---

Na5Zr2Nb2Si5PO24
Space group P1 (No. 1), 117 atoms in the conventional cell
Cell: a = 8.936 Å, b = 8.942 Å, c = 22.265 Å, α = 89.73 °, β = 89.56 °, γ = 60.16 °
Na: neighbours 6 to 8 O at 2.31–3.03 Å
Zr: neighbours 6 O at 1.95–2.22 Å
Nb: neighbours 6 O at 1.87–2.12 Å
Si: neighbours 4 O at 1.58–1.68 Å
P: neighbours 4 O at 1.51–1.56 Å
O: neighbours 0 to 1 Si at 1.58–1.68 Å, 0 to 1 Zr at 1.95–2.22 Å, 0 to 3 Na at 2.31–3.03 Å, 0 to 1 Nb at 1.87–2.12 Å, 0 to 1 P at 1.51–1.56 Å
Volume 514.3 Å³ per formula unit, formation energy -2679 kcal/mol